# Relaxed crystal structures (calculated, ±1.5 kcal/mol per atom)

### PaPd3
Space group P6_3/mmc (No. 194), 8 atoms in the conventional cell
Cell: a = 5.644 Å, c = 5.012 Å
Pa ×2 at 0.6667 0.3333 0.2500; neighbours 12 Pd at 2.82–3.00 Å, 6 Pa at 4.11 Å
Pd ×6 at 0.8359 0.1641 0.7500; neighbours 8 Pd at 2.78–2.98 Å, 4 Pa at 2.82–3.00 Å
Volume 69.1 Å³ per formula unit, formation energy -79 kcal/mol

### BaCaC2O6
Space group P321 (No. 150), 30 atoms in the conventional cell
Cell: a = 8.647 Å, c = 6.086 Å
Ba ×3 at 0.0000 0.6881 0.0000; neighbours 10 O at 2.77–2.85 Å
Ca ×3 at 0.3616 0.0000 0.5000; neighbours 8 O at 2.36–2.57 Å
C ×2 at 0.6667 0.3333 0.6446; neighbours 3 O at 1.29 Å
C ×2 at 0.0000 0.0000 0.2646; neighbours 3 O at 1.28 Å
C ×2 at 0.6667 0.3333 0.1813; neighbours 3 O at 1.29 Å
O ×6 at 0.0048 0.1506 0.7420; neighbours 1 C at 1.28 Å, 1 Ca at 2.36 Å, 2 Ba at 2.79–2.85 Å
O ×6 at 0.8214 0.3462 0.1786; neighbours 1 C at 1.29 Å, 1 Ca at 2.45 Å, 2 Ba at 2.78–2.83 Å
O ×6 at 0.1901 0.6769 0.3595; neighbours 1 C at 1.29 Å, 2 Ca at 2.53–2.57 Å, 1 Ba at 2.77 Å
Volume 131.4 Å³ per formula unit, formation energy -585 kcal/mol